# Crystal structures (computed, ±0.05 eV per atom)

### ScAg2Cd
Space group Fm-3m (No. 225), 16 atoms in the conventional cell
Cell: a = 6.663 Å
Sc ×4 at 0.0000 0.0000 0.5000; neighbours 8 Ag at 2.88 Å, 6 Cd at 3.33 Å
Cd ×4 at 0.5000 0.0000 0.5000; neighbours 8 Ag at 2.88 Å, 6 Sc at 3.33 Å
Ag ×8 at 0.2500 0.2500 0.7500; neighbours 4 Cd at 2.88 Å, 4 Sc at 2.88 Å, 6 Ag at 3.33 Å
Volume 73.9 Å³ per formula unit, formation energy -0.95 eV per formula unit
Same arrangement of atoms: Ta2NbIr, CaPd2Sb, TiTaMo2, Ti2OsIr

### Mg5Bi
Space group P-62m (No. 189), 6 atoms in the conventional cell
Cell: a = 5.617 Å, c = 5.266 Å
Mg ×3 at 0.0000 0.3440 0.5000; neighbours 10 Mg at 3.19–3.35 Å, 2 Bi at 3.27 Å
Mg ×2 at 0.6667 0.3333 0.0000; neighbours 9 Mg at 3.21–3.24 Å, 3 Bi at 3.24 Å
Bi ×1 at 0.0000 0.0000 0.0000; neighbours 12 Mg at 3.24–3.27 Å
Volume 143.9 Å³ per formula unit, formation energy -0.16 eV per formula unit
Same arrangement of atoms: Mg5Cu, Zr5Sn, Mg5Ti, Mg5Pb

### CuTeO3
Space group P2_1/c (No. 14), 20 atoms in the conventional cell
Cell: a = 5.185 Å, b = 9.034 Å, c = 7.533 Å, β = 128.26 °
Cu ×4 at 0.3736 0.4810 0.6309; neighbours 5 O at 1.91–2.41 Å
Te ×4 at 0.1555 0.7980 0.3997; neighbours 4 O at 1.87–2.40 Å
O ×4 at 0.5765 0.8625 0.6390; neighbours 1 Te at 1.87 Å, 1 Cu at 1.91 Å
O ×4 at 0.7028 0.3937 0.6115; neighbours 1 Te at 1.90 Å, 2 Cu at 1.97 Å
O ×4 at 0.1412 0.6403 0.6497; neighbours 2 Te at 1.92–2.40 Å, 2 Cu at 1.94–2.41 Å
Volume 69.3 Å³ per formula unit, formation energy -5.12 eV per formula unit

### LaY
Space group R3m (No. 160), 18 atoms in the conventional cell
Cell: a = 3.683 Å, c = 53.261 Å
La ×3 at 0.6667 0.3333 0.3356; neighbours 3 Y at 3.62 Å, 9 La at 3.68–3.80 Å
La ×3 at 0.0000 0.0000 0.4992; neighbours 6 Y at 3.63–3.64 Å, 6 La at 3.68 Å
La ×3 at 0.0000 0.0000 0.6098; neighbours 3 Y at 3.64 Å, 9 La at 3.68–3.80 Å
Y ×3 at 0.6667 0.3333 0.4436; neighbours 9 Y at 3.53–3.68 Å, 3 La at 3.64 Å
Y ×3 at 0.3333 0.6667 0.5544; neighbours 6 La at 3.63 Å, 6 Y at 3.68 Å
Y ×3 at 0.0000 0.0000 0.3907; neighbours 9 Y at 3.53–3.68 Å, 3 La at 3.62 Å
Volume 69.5 Å³ per formula unit, formation energy 0.00 eV per formula unit
Same arrangement of atoms: NdDy, PrY

### Na4Ga3TaP6O24
Space group P1 (No. 1), 114 atoms in the conventional cell
Cell: a = 8.556 Å, b = 8.565 Å, c = 21.609 Å, α = 89.93 °, β = 89.85 °, γ = 60.07 °
Na: neighbours 5 to 9 O at 2.27–3.05 Å
Ta: neighbours 6 O at 1.93–1.98 Å
Ga: neighbours 6 O at 1.87–2.11 Å
P: neighbours 4 O at 1.49–1.58 Å
O: neighbours 1 P at 1.49–1.58 Å, 0 to 1 Ga at 1.87–2.11 Å, 0 to 3 Na at 2.27–3.05 Å, 0 to 1 Ta at 1.93–1.98 Å
Volume 457.5 Å³ per formula unit, formation energy -97.78 eV per formula unit

### RuZn6
Space group P4_132 (No. 213), 252 atoms in the conventional cell
Cell: a = 15.496 Å
Zn ×24 at 0.6129 0.9544 0.9738; neighbours 10 Zn at 2.50–3.03 Å, 2 Ru at 2.55–2.68 Å
Zn ×24 at 0.6490 0.5376 0.1890; neighbours 9 Zn at 2.56–2.90 Å, 2 Ru at 2.56–2.63 Å
Zn ×24 at 0.7096 0.8333 0.8542; neighbours 9 Zn at 2.47–3.03 Å, 2 Ru at 2.66–2.68 Å
Zn ×24 at 0.7874 0.7709 0.9784; neighbours 9 Zn at 2.47–2.98 Å, 2 Ru at 2.65–2.71 Å
Zn ×24 at 0.7886 0.6343 0.2249; neighbours 10 Zn at 2.60–2.85 Å, 2 Ru at 2.65–2.70 Å
Zn ×24 at 0.6469 0.2395 0.9625; neighbours 2 Ru at 2.52 Å, 9 Zn at 2.56–2.98 Å
Zn ×24 at 0.6358 0.5140 0.9759; neighbours 7 Zn at 2.63–2.96 Å, 2 Ru at 2.66–2.83 Å
Zn ×12 at 0.3185 0.4315 0.8750; neighbours 9 Zn at 2.60–2.96 Å, 2 Ru at 2.62 Å
Zn ×12 at 0.2001 0.5499 0.8750; neighbours 9 Zn at 2.60–2.85 Å, 2 Ru at 2.69 Å
Zn ×12 at 0.4789 0.2711 0.8750; neighbours 8 Zn at 2.62–2.98 Å, 2 Ru at 2.78 Å
Zn ×12 at 0.6659 0.0841 0.8750; neighbours 10 Zn at 2.61–2.81 Å, 2 Ru at 2.61 Å
Ru ×24 at 0.7074 0.6495 0.0754; neighbours 12 Zn at 2.52–2.83 Å
Ru ×8 at 0.6246 0.3754 0.8754; neighbours 12 Zn at 2.53–2.78 Å
Ru ×4 at 0.3750 0.6250 0.1250; neighbours 12 Zn at 2.65–2.66 Å
Volume 103.4 Å³ per formula unit, formation energy -0.96 eV per formula unit

### Li2MnCrO4
Space group C2/c (No. 15), 32 atoms in the conventional cell
Cell: a = 8.090 Å, b = 8.106 Å, c = 5.857 Å, β = 132.83 °
Li ×4 at 0.0000 0.0000 0.5000; neighbours 6 O at 2.07–2.29 Å
Li ×4 at 0.7500 0.2500 0.5000; neighbours 6 O at 2.09–2.13 Å
Mn ×4 at 0.7500 0.2500 0.0000; neighbours 6 O at 1.91–2.21 Å
Cr ×4 at 0.0000 0.5000 0.0000; neighbours 6 O at 1.98–2.01 Å
O ×8 at 0.7705 0.4898 0.0321; neighbours 1 Mn at 1.95 Å, 2 Cr at 1.99–2.01 Å, 3 Li at 2.07–2.29 Å
O ×8 at 0.5198 0.7560 0.5128; neighbours 2 Mn at 1.91–2.21 Å, 1 Cr at 1.98 Å, 3 Li at 2.08–2.13 Å
Volume 70.4 Å³ per formula unit, formation energy -18.36 eV per formula unit

### NiOF2
Space group P2_1/c (No. 14), 16 atoms in the conventional cell
Cell: a = 8.506 Å, b = 3.972 Å, c = 7.377 Å, β = 107.94 °
Ni ×4 at 0.8596 0.2476 0.7014; neighbours 5 F at 1.90–2.01 Å
O ×4 at 0.4749 0.5767 0.9262; neighbours 1 O at 1.21 Å
F ×4 at 0.8027 0.2489 0.9311; neighbours 2 Ni at 1.90 Å
F ×4 at 0.8934 0.7482 0.7130; neighbours 3 Ni at 2.00 Å
Volume 59.3 Å³ per formula unit, formation energy -6.13 eV per formula unit